# Crystal structures (calculated, machine-learned potential, ±5 kJ/mol per atom)

H2S
Space group P4_2 (No. 77), 48 atoms in the conventional cell
Cell: a = 13.155 Å, c = 4.223 Å
H ×4 at 0.6352 0.3093 0.6496
H ×4 at 0.5610 0.3854 0.3254
H ×4 at 0.6338 0.8111 0.6410
H ×4 at 0.5604 0.8895 0.3207
H ×4 at 0.1350 0.3130 0.6561
H ×4 at 0.0615 0.3862 0.3247
H ×4 at 0.1315 0.8041 0.6080
H ×4 at 0.1304 0.9531 0.6143
S ×4 at 0.6480 0.3965 0.4884
S ×4 at 0.6475 0.8991 0.4845
S ×4 at 0.1469 0.4002 0.4941
S ×4 at 0.1298 0.8796 0.3935
Volume 45.7 Å³ per formula unit, formation energy -54 kJ/mol

H2Si2S3
Space group P-42_1c (No. 114), 28 atoms in the conventional cell
Cell: a = 7.689 Å, c = 8.627 Å
Si ×8 at 0.9329 0.2066 0.6354
H ×8 at 0.8877 0.3563 0.7329
S ×4 at 0.0000 0.0000 0.7888
S ×8 at 0.1474 0.2926 0.4982
Volume 127.5 Å³ per formula unit, formation energy -356 kJ/mol

SbH3
Space group Cm (No. 8), 8 atoms in the conventional cell
Cell: a = 6.235 Å, b = 6.483 Å, c = 4.636 Å, β = 131.05 °
Sb ×2 at 0.2229 0.0000 0.1374
H ×4 at 0.4468 0.1883 0.4554
H ×2 at 0.3858 0.0000 0.9516
Volume 70.7 Å³ per formula unit, formation energy 117 kJ/mol